## Crystal structures (calculated, machine-learned potential, ±0.03 eV per atom)

### Li2MnPO5
Space group P2_1/c (No. 14), 72 atoms in the conventional cell
Cell: a = 12.801 Å, b = 4.983 Å, c = 12.707 Å, β = 117.84 °
Li ×4 at 0.6423 0.2816 0.3194; neighbours 5 O at 2.00–2.15 Å
Li ×4 at 0.9085 0.2574 0.8353; neighbours 4 O at 1.91–2.18 Å
Li ×4 at 0.8598 0.7916 0.6805; neighbours 5 O at 1.97–2.21 Å
Li ×4 at 0.4211 0.2673 0.0927; neighbours 6 O at 2.00–2.38 Å
Mn ×4 at 0.9376 0.2778 0.6245; neighbours 6 O at 1.78–2.34 Å
Mn ×4 at 0.5634 0.7344 0.1825; neighbours 6 O at 1.76–2.15 Å
P ×4 at 0.8352 0.7562 0.4258; neighbours 4 O at 1.53 Å
P ×4 at 0.3365 0.7676 0.9179; neighbours 4 O at 1.53 Å
O ×4 at 0.8558 0.0601 0.4405; neighbours 1 P at 1.53 Å, 1 Li at 1.98 Å, 1 Mn at 2.34 Å
O ×4 at 0.0095 0.9980 0.7172; neighbours 2 Mn at 1.78–2.11 Å, 3 Li at 1.91–2.14 Å
O ×4 at 0.8721 0.6229 0.5468; neighbours 1 P at 1.53 Å, 1 Mn at 1.97 Å, 1 Li at 1.97 Å
O ×4 at 0.6029 0.3817 0.1438; neighbours 1 P at 1.53 Å, 1 Mn at 1.95 Å, 2 Li at 2.10–2.18 Å
O ×4 at 0.7044 0.6889 0.3485; neighbours 1 P at 1.53 Å, 1 Mn at 2.05 Å, 2 Li at 2.10–2.15 Å
O ×4 at 0.9061 0.8727 0.8682; neighbours 1 P at 1.55 Å, 2 Li at 1.97–2.21 Å, 1 Mn at 2.02 Å
O ×4 at 0.7950 0.1889 0.6463; neighbours 1 P at 1.54 Å, 1 Mn at 2.02 Å, 2 Li at 2.11–2.18 Å
O ×4 at 0.3544 0.0717 0.9110; neighbours 1 P at 1.54 Å, 1 Mn at 2.15 Å, 1 Li at 2.27 Å
O ×4 at 0.5129 0.0180 0.2279; neighbours 2 Mn at 1.76–2.11 Å, 4 Li at 2.00–2.38 Å
O ×4 at 0.3905 0.6741 0.0476; neighbours 1 P at 1.53 Å, 2 Li at 2.00–2.09 Å, 1 Mn at 2.09 Å
Volume 89.6 Å³ per formula unit, formation energy -21.84 eV per formula unit

---

### Li3Mn4P8O28
Space group P1 (No. 1), 86 atoms in the conventional cell
Cell: a = 9.605 Å, b = 9.655 Å, c = 10.709 Å, α = 99.83 °, β = 90.30 °, γ = 90.35 °
Li: neighbours 4 to 5 O at 1.78–2.35 Å
Mn: neighbours 5 to 6 O at 1.85–2.64 Å
P: neighbours 4 O at 1.46–1.62 Å
O: neighbours 1 to 2 P at 1.46–1.62 Å, 0 to 2 Li at 1.78–2.35 Å, 0 to 2 Mn at 1.85–2.64 Å
Volume 489.2 Å³ per formula unit, formation energy -99.88 eV per formula unit

---

### LiMnP2O7
Space group P2_1/c (No. 14), 44 atoms in the conventional cell
Cell: a = 4.883 Å, b = 6.362 Å, c = 16.370 Å, β = 92.02 °
Li ×4 at 0.6970 0.3413 0.2620; neighbours 4 O at 1.94–2.14 Å
Mn ×4 at 0.7547 0.0558 0.1266; neighbours 6 O at 1.89–2.42 Å
P ×4 at 0.7521 0.2786 0.4273; neighbours 4 O at 1.47–1.59 Å
P ×4 at 0.7630 0.8831 0.3410; neighbours 4 O at 1.50–1.59 Å
O ×4 at 0.5465 0.8112 0.1009; neighbours 1 P at 1.53 Å, 1 Mn at 1.90 Å
O ×4 at 0.5722 0.7126 0.3671; neighbours 1 P at 1.50 Å, 1 Mn at 1.89 Å
O ×4 at 0.6487 0.0073 0.2686; neighbours 1 P at 1.51 Å, 2 Li at 2.04–2.14 Å, 1 Mn at 2.42 Å
O ×4 at 0.8030 0.0325 0.4180; neighbours 2 P at 1.59 Å
O ×4 at 0.8266 0.1669 0.0127; neighbours 1 P at 1.47 Å, 1 Mn at 2.04 Å
O ×4 at 0.9308 0.3801 0.3621; neighbours 1 P at 1.54 Å, 1 Mn at 1.90 Å, 1 Li at 1.98 Å
O ×4 at 0.9546 0.2923 0.1762; neighbours 1 P at 1.53 Å, 1 Li at 1.94 Å, 1 Mn at 1.95 Å
Volume 127.1 Å³ per formula unit, formation energy -26.92 eV per formula unit

---

### LiMnP4O12
Space group P-1 (No. 2), 36 atoms in the conventional cell
Cell: a = 7.671 Å, b = 7.881 Å, c = 9.620 Å, α = 110.10 °, β = 90.99 °, γ = 117.47 °
Li ×1 at 0.0000 0.0000 0.5000; neighbours 4 O at 2.00–2.22 Å
Li ×1 at 0.0000 0.0000 0.0000; neighbours 4 O at 2.03–2.13 Å
Mn ×2 at 0.6038 0.0039 0.2475; neighbours 6 O at 1.88–2.18 Å
P ×2 at 0.3892 0.6919 0.9066; neighbours 4 O at 1.49–1.57 Å
P ×2 at 0.0074 0.6764 0.8451; neighbours 4 O at 1.47–1.60 Å
P ×2 at 0.3387 0.3183 0.6548; neighbours 4 O at 1.47–1.58 Å
P ×2 at 0.7023 0.3045 0.5890; neighbours 4 O at 1.48–1.60 Å
O ×2 at 0.1337 0.8870 0.8418; neighbours 1 P at 1.50 Å, 1 Li at 2.03 Å, 1 Mn at 2.12 Å
O ×2 at 0.4788 0.7596 0.0677; neighbours 1 P at 1.49 Å, 1 Mn at 1.89 Å
O ×2 at 0.4079 0.4950 0.8192; neighbours 2 P at 1.56–1.58 Å
O ×2 at 0.1555 0.6019 0.8875; neighbours 2 P at 1.57–1.60 Å
O ×2 at 0.5165 0.1502 0.1616; neighbours 1 P at 1.50 Å, 1 Mn at 1.95 Å
O ×2 at 0.5445 0.3852 0.6001; neighbours 2 P at 1.58–1.60 Å
O ×2 at 0.9049 0.5116 0.6763; neighbours 2 P at 1.57–1.58 Å
O ×2 at 0.1816 0.3036 0.5540; neighbours 1 P at 1.47 Å, 1 Li at 2.00 Å
O ×2 at 0.7253 0.2446 0.4280; neighbours 1 P at 1.50 Å, 1 Mn at 1.88 Å
O ×2 at 0.8672 0.6745 0.9472; neighbours 1 P at 1.47 Å, 1 Li at 2.13 Å
O ×2 at 0.2702 0.1138 0.6699; neighbours 1 P at 1.51 Å, 1 Mn at 1.93 Å, 1 Li at 2.22 Å
O ×2 at 0.3490 0.8499 0.3421; neighbours 1 P at 1.48 Å, 1 Mn at 2.18 Å
Volume 236.8 Å³ per formula unit, formation energy -42.69 eV per formula unit

## Crystal structures (±0.03 eV/atom)

### LiMn4P3O12
Space group P-1 (No. 2), 40 atoms in the conventional cell
Cell: a = 7.320 Å, b = 7.644 Å, c = 9.649 Å, α = 109.86 °, β = 111.06 °, γ = 94.23 °
Li ×2 at 0.0338 0.1794 0.3368; neighbours 4 O at 1.96–2.11 Å
Mn ×2 at 0.6664 0.0058 0.9155; neighbours 5 O at 2.05–2.27 Å
Mn ×2 at 0.9650 0.6829 0.2789; neighbours 6 O at 2.10–2.36 Å
Mn ×2 at 0.5507 0.3334 0.5485; neighbours 5 O at 2.06–2.23 Å
Mn ×2 at 0.6372 0.4038 0.9153; neighbours 6 O at 2.08–2.33 Å
P ×2 at 0.0930 0.3124 0.0901; neighbours 4 O at 1.53–1.57 Å
P ×2 at 0.7114 0.9521 0.3987; neighbours 4 O at 1.52–1.56 Å
P ×2 at 0.6783 0.3727 0.2530; neighbours 4 O at 1.51–1.57 Å
O ×2 at 0.2530 0.8402 0.4840; neighbours 1 P at 1.54 Å, 2 Mn at 2.06–2.19 Å
O ×2 at 0.6309 0.5063 0.1578; neighbours 1 P at 1.57 Å, 3 Mn at 2.09–2.36 Å
O ×2 at 0.8636 0.2726 0.0079; neighbours 1 P at 1.53 Å, 2 Mn at 2.08–2.11 Å
O ×2 at 0.4061 0.8349 0.8716; neighbours 1 P at 1.54 Å, 2 Mn at 2.05–2.27 Å
O ×2 at 0.7218 0.8180 0.4884; neighbours 1 P at 1.54 Å, 1 Li at 1.96 Å, 1 Mn at 2.08 Å
O ×2 at 0.8481 0.8325 0.8348; neighbours 1 P at 1.53 Å, 1 Li at 2.11 Å, 1 Mn at 2.11 Å
O ×2 at 0.4333 0.5840 0.6344; neighbours 1 P at 1.55 Å, 2 Mn at 2.10–2.18 Å
O ×2 at 0.5043 0.1129 0.7383; neighbours 1 P at 1.56 Å, 2 Mn at 2.15–2.17 Å
O ×2 at 0.9042 0.4156 0.3366; neighbours 1 P at 1.51 Å, 1 Li at 2.10 Å, 1 Mn at 2.34 Å
O ×2 at 0.1793 0.5227 0.2189; neighbours 1 P at 1.57 Å, 3 Mn at 2.18–2.33 Å
O ×2 at 0.8705 0.9410 0.3310; neighbours 1 P at 1.52 Å, 1 Li at 2.08 Å, 1 Mn at 2.10 Å
O ×2 at 0.8202 0.6934 0.0335; neighbours 1 P at 1.53 Å, 2 Mn at 2.18–2.25 Å
Volume 231.0 Å³ per formula unit, formation energy -2.492 eV/atom

---

### Li2MnP4O12
Space group P1 (No. 1), 19 atoms in the conventional cell
Cell: a = 5.189 Å, b = 6.994 Å, c = 7.043 Å, α = 108.53 °, β = 91.40 °, γ = 109.47 °
Li ×1 at 0.6520 0.7180 0.5564; neighbours 5 O at 1.94–2.29 Å
Li ×1 at 0.3246 0.2716 0.4182; neighbours 4 O at 1.92–2.10 Å
Mn ×1 at 0.1093 0.0554 0.9509; neighbours 5 O at 2.06–2.25 Å
P ×1 at 0.3287 0.7897 0.2020; neighbours 4 O at 1.47–1.61 Å
P ×1 at 0.8805 0.4301 0.2431; neighbours 4 O at 1.47–1.60 Å
P ×1 at 0.6545 0.2051 0.8108; neighbours 4 O at 1.49–1.59 Å
P ×1 at 0.1206 0.5700 0.7643; neighbours 4 O at 1.47–1.60 Å
O ×1 at 0.0582 0.2950 0.2035; neighbours 1 P at 1.50 Å, 1 Li at 2.10 Å, 1 Mn at 2.11 Å
O ×1 at 0.5753 0.8074 0.3228; neighbours 1 P at 1.47 Å, 1 Li at 2.01 Å
O ×1 at 0.2843 0.6149 0.9783; neighbours 2 P at 1.60–1.61 Å
O ×1 at 0.6882 0.3669 0.0349; neighbours 2 P at 1.59 Å
O ×1 at 0.7222 0.0131 0.8101; neighbours 1 P at 1.50 Å, 1 Mn at 2.10 Å, 1 Li at 2.17 Å
O ×1 at 0.3671 0.1596 0.7234; neighbours 1 P at 1.49 Å, 1 Mn at 2.25 Å
O ×1 at 0.6998 0.4284 0.4006; neighbours 1 P at 1.47 Å, 2 Li at 1.92–2.08 Å
O ×1 at 0.9832 0.7302 0.7857; neighbours 1 P at 1.49 Å, 1 Mn at 2.06 Å, 1 Li at 2.29 Å
O ×1 at 0.0575 0.6759 0.2856; neighbours 2 P at 1.58–1.60 Å
O ×1 at 0.8884 0.3365 0.7150; neighbours 2 P at 1.57–1.60 Å
O ×1 at 0.3053 0.5422 0.6106; neighbours 1 P at 1.47 Å, 2 Li at 1.94–1.98 Å
O ×1 at 0.3005 0.9901 0.1836; neighbours 1 P at 1.50 Å, 1 Li at 2.09 Å, 1 Mn at 2.14 Å
Volume 226.0 Å³ per formula unit, formation energy -2.494 eV/atom

---

### LiMn2P5O15
Space group Cc (No. 9), 92 atoms in the conventional cell
Cell: a = 7.698 Å, b = 12.315 Å, c = 12.239 Å, β = 98.48 °
Li ×4 at 0.0320 0.0867 0.2226; neighbours 4 O at 1.84–2.17 Å
Mn ×4 at 0.0544 0.7337 0.2360; neighbours 5 O at 2.02–2.44 Å
Mn ×4 at 0.7477 0.4546 0.3901; neighbours 5 O at 2.02–2.56 Å
P ×4 at 0.1629 0.1823 0.4860; neighbours 4 O at 1.47–1.61 Å
P ×4 at 0.1475 0.5392 0.4363; neighbours 4 O at 1.48–1.58 Å
P ×4 at 0.2450 0.3798 0.1638; neighbours 4 O at 1.47–1.61 Å
P ×4 at 0.9103 0.8566 0.4734; neighbours 4 O at 1.46–1.59 Å
P ×4 at 0.8622 0.3986 0.1908; neighbours 4 O at 1.50–1.58 Å
O ×4 at 0.3742 0.4662 0.1954; neighbours 1 P at 1.47 Å, 1 Li at 1.92 Å
O ×4 at 0.1251 0.6042 0.3338; neighbours 1 P at 1.48 Å, 1 Mn at 2.02 Å
O ×4 at 0.3228 0.4713 0.4439; neighbours 2 P at 1.58 Å
O ×4 at 0.1851 0.3760 0.0337; neighbours 2 P at 1.58 Å
O ×4 at 0.7908 0.7670 0.2009; neighbours 1 P at 1.49 Å, 1 Mn at 2.05 Å
O ×4 at 0.0449 0.7704 0.0580; neighbours 1 P at 1.47 Å, 1 Mn at 2.22 Å
O ×4 at 0.9618 0.1595 0.0921; neighbours 1 P at 1.46 Å, 1 Li at 1.84 Å
O ×4 at 0.0032 0.4637 0.4557; neighbours 1 P at 1.49 Å, 1 Mn at 2.02 Å
O ×4 at 0.0655 0.4129 0.2076; neighbours 2 P at 1.56–1.61 Å
O ×4 at 0.0499 0.8461 0.3993; neighbours 1 P at 1.51 Å, 2 Mn at 2.04–2.44 Å
O ×4 at 0.2610 0.2730 0.4267; neighbours 2 P at 1.58 Å
O ×4 at 0.8088 0.3046 0.2563; neighbours 1 P at 1.50 Å, 2 Mn at 2.12–2.56 Å
O ×4 at 0.8198 0.3802 0.0618; neighbours 2 P at 1.58–1.61 Å
O ×4 at 0.7794 0.5018 0.2231; neighbours 1 P at 1.50 Å, 1 Li at 2.17 Å, 1 Mn at 2.17 Å
O ×4 at 0.6026 0.6019 0.3967; neighbours 1 P at 1.50 Å, 1 Li at 2.13 Å, 1 Mn at 2.14 Å
Volume 286.9 Å³ per formula unit, formation energy -2.417 eV/atom